Relaxed crystal structures (computed, machine-learned potential, ±1.5 kcal/mol per atom)

TmMo3B7
Space group Pnma (No. 62), 44 atoms in the conventional cell
Cell: a = 10.986 Å, b = 3.080 Å, c = 12.760 Å
Tm ×4 at 0.4483 0.2500 0.6911; neighbours 13 B at 2.63–3.34 Å, 2 Tm at 3.08 Å, 8 Mo at 3.23–3.67 Å
B ×4 at 0.2518 0.2500 0.8266; neighbours 2 B at 1.80 Å, 5 Mo at 2.30–2.35 Å, 2 Tm at 2.77–3.34 Å
B ×4 at 0.0680 0.2500 0.6154; neighbours 3 B at 1.79–1.84 Å, 5 Mo at 2.29–2.45 Å, 1 Tm at 2.80 Å
B ×4 at 0.0102 0.2500 0.3613; neighbours 3 B at 1.74–1.79 Å, 4 Mo at 2.29–2.54 Å, 2 Tm at 2.70 Å
B ×4 at 0.2312 0.2500 0.5823; neighbours 3 B at 1.81–1.84 Å, 5 Mo at 2.22–2.43 Å, 1 Tm at 2.76 Å
B ×4 at 0.0366 0.2500 0.0200; neighbours 3 B at 1.73–1.81 Å, 3 Mo at 2.24–2.32 Å, 3 Tm at 2.68–2.86 Å
B ×4 at 0.1839 0.2500 0.0685; neighbours 3 B at 1.73–1.81 Å, 4 Mo at 2.24–2.50 Å, 2 Tm at 2.63 Å
B ×4 at 0.1644 0.2500 0.3317; neighbours 3 B at 1.74–1.80 Å, 4 Mo at 2.33–2.42 Å, 2 Tm at 2.67 Å
Mo ×4 at 0.8824 0.2500 0.5272; neighbours 12 B at 2.33–2.54 Å, 7 Mo at 2.92–3.09 Å, 1 Tm at 3.67 Å
Mo ×4 at 0.3392 0.2500 0.4354; neighbours 9 B at 2.22–2.33 Å, 5 Mo at 2.92–3.08 Å, 3 Tm at 3.23–3.48 Å
Mo ×4 at 0.3158 0.2500 0.2027; neighbours 9 B at 2.24–2.34 Å, 4 Mo at 2.98–3.08 Å, 4 Tm at 3.29–3.31 Å
Volume 107.9 Å³ per formula unit, formation energy -142 kcal/mol

U5Mo10B24
Space group Pmmn (No. 59), 78 atoms in the conventional cell, origin choice 2
Cell: a = 3.099 Å, b = 17.897 Å, c = 14.605 Å
U ×4 at 0.7500 0.1369 0.9760; neighbours 14 B at 2.60–2.84 Å, 3 U at 3.10–4.05 Å, 6 Mo at 3.17–3.47 Å
U ×2 at 0.2500 0.2500 0.4797; neighbours 10 B at 2.63–2.89 Å, 8 Mo at 3.02–3.37 Å, 2 U at 3.10 Å
U ×4 at 0.2500 0.9945 0.6767; neighbours 13 B at 2.71–3.15 Å, 2 U at 3.10 Å, 8 Mo at 3.26–3.57 Å
B ×4 at 0.2500 0.6186 0.3107; neighbours 3 B at 1.78–1.83 Å, 4 Mo at 2.27–2.40 Å, 2 U at 2.71 Å
B ×2 at 0.7500 0.2500 0.3333; neighbours 2 B at 1.87 Å, 5 Mo at 2.36–2.59 Å, 2 U at 2.64 Å
B ×4 at 0.2500 0.0142 0.9722; neighbours 3 B at 1.81–1.82 Å, 3 Mo at 2.31 Å, 3 U at 2.69–2.81 Å
B ×4 at 0.7500 0.1566 0.3904; neighbours 3 B at 1.83–1.87 Å, 3 Mo at 2.28 Å, 3 U at 2.63–2.88 Å
B ×4 at 0.7500 0.8944 0.5853; neighbours 3 B at 1.78–1.83 Å, 3 Mo at 2.27–2.34 Å, 3 U at 2.72–2.75 Å
B ×4 at 0.7500 0.8367 0.8849; neighbours 3 B at 1.84–1.89 Å, 4 Mo at 2.26–2.35 Å, 2 U at 2.60 Å
B ×4 at 0.7500 0.5575 0.1395; neighbours 3 B at 1.81–1.82 Å, 3 Mo at 2.26–2.31 Å, 3 U at 2.70–2.91 Å
B ×4 at 0.7500 0.3753 0.1647; neighbours 2 B at 1.84 Å, 5 Mo at 2.25–2.34 Å, 2 U at 2.76–3.15 Å
B ×4 at 0.2500 0.9264 0.2024; neighbours 3 B at 1.78–1.82 Å, 3 Mo at 2.27–2.32 Å, 3 U at 2.74–2.84 Å
B ×4 at 0.7500 0.8486 0.3637; neighbours 2 B at 1.83 Å, 5 Mo at 2.29–2.37 Å, 2 U at 2.87–2.89 Å
B ×2 at 0.7500 0.7500 0.9585; neighbours 3 B at 1.78–1.89 Å, 2 Mo at 2.28 Å, 4 U at 2.72 Å
B ×4 at 0.7500 0.9793 0.5214; neighbours 3 B at 1.78–1.83 Å, 3 Mo at 2.27–2.32 Å, 3 U at 2.76–2.93 Å
B ×2 at 0.7500 0.7500 0.0803; neighbours 3 B at 1.78 Å, 2 Mo at 2.36 Å, 4 U at 2.68 Å
B ×2 at 0.7500 0.2500 0.8596; neighbours 2 B at 1.78 Å, 5 Mo at 2.33–2.96 Å, 2 U at 2.64 Å
Mo ×4 at 0.7500 0.1057 0.5348; neighbours 9 B at 2.27–2.34 Å, 3 Mo at 3.10–3.14 Å, 5 U at 3.12–3.57 Å
Mo ×4 at 0.2500 0.0375 0.1275; neighbours 9 B at 2.26–2.32 Å, 3 Mo at 3.10 Å, 5 U at 3.23–3.47 Å
Mo ×2 at 0.7500 0.2500 0.1562; neighbours 9 B at 2.25–2.59 Å, 6 Mo at 2.81–3.10 Å, 2 U at 3.32 Å
Mo ×4 at 0.2500 0.1702 0.7913; neighbours 9 B at 2.26–2.36 Å, 5 Mo at 2.86–3.10 Å, 3 U at 3.17–3.56 Å
Mo ×4 at 0.2500 0.3376 0.2758; neighbours 8 B at 2.27–2.36 Å, 6 Mo at 2.81–3.13 Å, 3 U at 3.28–3.37 Å
Mo ×2 at 0.7500 0.2500 0.6570; neighbours 7 B at 2.37–2.96 Å, 8 Mo at 2.88–3.14 Å, 2 U at 3.02 Å
Volume 405.0 Å³ per formula unit, formation energy -531 kcal/mol